## Crystal structure (computed, ±5 kJ/mol per atom)

### Cd2SnGeAs4
Space group I-4 (No. 82), 16 atoms in the conventional cell
Cell: a = 6.006 Å, c = 11.572 Å
Cd ×2 at 0.5000 0.0000 0.2500; neighbours 4 As at 2.64 Å
Cd ×2 at 0.5000 0.5000 0.5000; neighbours 4 As at 2.62 Å
Sn ×2 at 0.5000 0.5000 0.0000; neighbours 4 As at 2.60 Å
Ge ×2 at 0.0000 0.5000 0.2500; neighbours 4 As at 2.43 Å
As ×8 at 0.7633 0.7341 0.1303; neighbours 1 Ge at 2.43 Å, 1 Sn at 2.60 Å, 2 Cd at 2.62–2.64 Å
Volume 208.7 Å³ per formula unit, formation energy −112 kJ/mol